Crystal structure (calculated, ±1.2 kcal/mol per atom)

### Hf2SiAs3
Space group P-4m2 (No. 115), 6 atoms in the conventional cell
Cell: a = 3.625 Å, c = 8.130 Å
Hf ×2 at 0.0000 0.5000 0.2357; neighbours 7 As at 2.75–2.84 Å, 2 Si at 2.81 Å, 4 Hf at 3.62 Å
Si ×1 at 0.0000 0.0000 0.5000; neighbours 4 As at 2.56 Å, 4 Hf at 2.81 Å
As ×2 at 0.0000 0.5000 0.8860; neighbours 5 Hf at 2.75–2.84 Å
As ×1 at 0.5000 0.5000 0.5000; neighbours 4 Si at 2.56 Å, 4 Hf at 2.81 Å
Volume 106.8 Å³ per formula unit, formation energy -119 kcal/mol

* * *

Mg14HfBO15 polymorphs (±7 meV/atom)

A) Pmm2, 312.3 Å³ per formula unit, energy above the lowest 0 meV/atom; a = 4.224 Å, b = 8.810 Å, c = 8.393 Å
   Hf: 6 O at 2.01–2.11 Å
   Mg: 4 to 6 O at 1.95–2.45 Å, 0 to 2 B at 2.13–2.37 Å
   B: 5 Mg at 2.13–2.37 Å
   O: 0 to 2 Hf at 2.01–2.11 Å, 4 to 6 Mg at 1.95–2.45 Å
B) Pm, 307.5 Å³ per formula unit, energy above the lowest 18 meV/atom; a = 4.201 Å, b = 8.629 Å, c = 8.481 Å, β = 90.5 °
   Hf: 6 O at 2.10–2.14 Å
   Mg: 4 to 6 O at 1.95–2.32 Å
   B: 1 O at 1.38 Å
   O: 4 to 6 Mg at 1.95–2.32 Å, 0 to 2 Hf at 2.10–2.14 Å, 0 to 1 B at 1.38 Å
C) Pm, 309.3 Å³ per formula unit, energy above the lowest 20 meV/atom; a = 4.240 Å, b = 8.670 Å, c = 8.413 Å, β = 90.4 °
   Hf: 5 O at 2.11–2.23 Å
   Mg: 4 to 6 O at 1.92–2.32 Å
   B: 2 O at 1.38–1.59 Å
   O: 4 to 6 Mg at 1.92–2.32 Å, 0 to 1 B at 1.38–1.59 Å, 0 to 2 Hf at 2.11–2.23 Å

* * *

Mg6HfB polymorphs (±1.2 kcal/mol)

A) Pm, 155.5 Å³ per formula unit, energy above the lowest 12.5 kcal/mol
   Hf: 2 B at 2.43–3.10 Å, 12 Mg at 2.99–3.56 Å
   Mg: 1 B at 2.47 Å, 8 Mg at 2.84–3.10 Å, 2 Hf at 3.32–3.56 Å
   Mg: 8 Mg at 2.93–3.31 Å, 2 Hf at 3.13–3.41 Å
   Mg: 9 Mg at 2.88–3.31 Å, 2 Hf at 3.18 Å
   Mg: 2 B at 2.67 Å, 7 Mg at 2.76–3.33 Å, 2 Hf at 3.11 Å
   Mg: 7 Mg at 2.74–3.24 Å, 2 B at 2.76 Å, 2 Hf at 2.99 Å
   Mg: 9 Mg at 2.74–3.33 Å, 2 Hf at 3.16 Å
   B: 2 Hf at 2.43–3.10 Å, 5 Mg at 2.47–2.76 Å
B) P1, 161.1 Å³ per formula unit, energy above the lowest 0.0 kcal/mol
   Hf: 2 B at 2.36–3.21 Å, 12 Mg at 3.04–3.67 Å
   Mg: 1 B at 2.38 Å, 8 Mg at 2.80–3.48 Å, 2 Hf at 3.09–3.19 Å
   Mg: 1 B at 2.76 Å, 10 Mg at 2.95–3.47 Å, 2 Hf at 3.22–3.28 Å
   Mg: 1 B at 2.43 Å, 9 Mg at 2.80–3.48 Å, 2 Hf at 3.09–3.67 Å
   Mg: 1 B at 2.55 Å, 10 Mg at 2.93–3.49 Å, 2 Hf at 3.16 Å
   Mg: 1 B at 2.36 Å, 8 Mg at 2.88–3.49 Å, 2 Hf at 3.11–3.28 Å
   Mg: 1 B at 2.39 Å, 9 Mg at 2.80–3.47 Å, 2 Hf at 3.04–3.29 Å
   B: 2 Hf at 2.36–3.21 Å, 6 Mg at 2.36–2.76 Å

* * *

Mg14HfB polymorphs (±10 kJ/mol)

1) P1, 342.8 Å³ per formula unit, relative energy 107.2 kJ/mol
   Hf: 12 Mg at 3.08–3.29 Å
   Mg: 0 to 1 B at 2.45–2.74 Å, 10 to 12 Mg at 2.85–3.49 Å, 0 to 2 Hf at 3.08–3.29 Å
   B: 6 Mg at 2.45–2.74 Å

2) P1, 344.6 Å³ per formula unit, relative energy 0.0 kJ/mol
   Hf: 1 B at 2.30 Å, 13 Mg at 2.99–3.65 Å
   Mg: 8 to 12 Mg at 2.79–3.52 Å, 0 to 1 B at 2.46–2.76 Å, 0 to 2 Hf at 2.99–3.65 Å
   B: 1 Hf at 2.30 Å, 7 Mg at 2.46–2.76 Å

* * *

Mg6HfBO8 polymorphs

1) Cm, 158.0 Å³ per formula unit, relative energy 0.0 kJ/mol; a = 5.704 Å, b = 6.023 Å, c = 9.195 Å, β = 90.2 °
   Hf: 6 O at 2.02–2.48 Å
   Mg: 5 to 6 O at 1.98–2.51 Å
   B: 2 O at 1.44 Å
   O: 1 to 6 Mg at 1.98–2.51 Å, 0 to 2 Hf at 2.02–2.48 Å, 0 to 1 B at 1.44 Å
2) P1, 176.0 Å³ per formula unit, relative energy 64.3 kJ/mol; a = 4.098 Å, b = 4.123 Å, c = 10.426 Å, α = 88.4 °, β = 89.2 °, γ = 88.7 °
   Hf: 6 O at 1.98–2.32 Å
   Mg: 4 to 6 O at 2.02–2.27 Å
   B: 2 O at 1.40–1.43 Å
   O: 0 to 2 Hf at 1.98–2.32 Å, 3 to 6 Mg at 2.02–2.27 Å, 0 to 1 B at 1.40–1.43 Å

* * *

Crystal structures (±5 kJ/mol per atom)

### Mg14HfBO16
Space group P4mm (No. 99), 32 atoms in the conventional cell
Cell: a = 8.562 Å, c = 4.191 Å
Hf ×1; neighbours 6 O at 2.10–2.14 Å
Mg ×2; neighbours 6 O at 1.95–2.14 Å
Mg ×4; neighbours 6 O at 2.10–2.26 Å
Mg ×4; neighbours 6 O at 2.04–2.24 Å
Mg ×4; neighbours 6 O at 2.06–2.24 Å
B ×1; neighbours 1 O at 1.33 Å
O ×4; neighbours 5 Mg at 1.95–2.11 Å
O ×4; neighbours 5 Mg at 2.10–2.24 Å, 1 Hf at 2.14 Å
O ×4; neighbours 6 Mg at 2.10–2.16 Å
O ×1; neighbours 1 B at 1.33 Å, 4 Mg at 2.26 Å
O ×2; neighbours 6 Mg at 2.04–2.16 Å
O ×1; neighbours 2 Hf at 2.10 Å, 4 Mg at 2.24 Å
Volume 307.3 Å³ per formula unit, formation energy -8786 kJ/mol
Same arrangement of atoms: Mg14WBO16, Mg14AlBO16, Mg14CrBO16

### Li3Ti3VO8
Space group P2_1 (No. 4), 30 atoms in the conventional cell
Cell: a = 5.918 Å, b = 5.851 Å, c = 8.329 Å, β = 91.10 °
Li ×2; neighbours 6 O at 2.09–2.27 Å
Li ×2; neighbours 6 O at 2.08–2.20 Å
Li ×2; neighbours 6 O at 2.10–2.22 Å
Ti ×2; neighbours 6 O at 1.98–2.08 Å, 1 Ti at 2.78 Å
Ti ×2; neighbours 6 O at 1.95–2.04 Å
Ti ×2; neighbours 6 O at 1.95–2.08 Å, 1 Ti at 2.78 Å
V ×2; neighbours 6 O at 1.98–2.00 Å
O ×2; neighbours 3 Ti at 2.03–2.08 Å, 3 Li at 2.09–2.14 Å
O ×2; neighbours 3 Ti at 2.02–2.08 Å, 3 Li at 2.13 Å
O ×2; neighbours 2 Ti at 1.99–2.01 Å, 1 V at 2.00 Å, 2 Li at 2.08–2.10 Å
O ×2; neighbours 1 V at 1.99 Å, 2 Ti at 2.00 Å, 2 Li at 2.22–2.27 Å
O ×2; neighbours 2 Ti at 1.95–2.08 Å, 1 V at 1.99 Å, 2 Li at 2.17–2.20 Å
O ×2; neighbours 2 Ti at 1.95–2.08 Å, 1 V at 2.00 Å, 2 Li at 2.12–2.15 Å
O ×2; neighbours 1 V at 1.98 Å, 2 Ti at 2.01 Å, 2 Li at 2.13–2.19 Å
O ×2; neighbours 2 Ti at 1.98–2.01 Å, 1 V at 2.00 Å, 2 Li at 2.11–2.24 Å
Volume 144.2 Å³ per formula unit, formation energy -4083 kJ/mol

### Mo3WTe2Se4S2
Space group P3m1 (No. 156), 12 atoms in the conventional cell
Cell: a = 3.303 Å, c = 34.477 Å
Te ×1; neighbours 3 W at 2.68 Å, 6 Te at 3.30 Å
Te ×1; neighbours 3 W at 2.69 Å, 6 Te at 3.30 Å
Mo ×1; neighbours 6 Se at 2.52 Å
Mo ×1; neighbours 6 S at 2.44 Å
Mo ×1; neighbours 6 Se at 2.52 Å
W ×1; neighbours 6 Te at 2.68 Å, 6 W at 3.30 Å
Se ×1; neighbours 3 Mo at 2.52 Å
Se ×1; neighbours 3 Mo at 2.52 Å
Se ×1; neighbours 3 Mo at 2.53 Å
Se ×1; neighbours 3 Mo at 2.53 Å
S ×1; neighbours 3 Mo at 2.44 Å
S ×1; neighbours 3 Mo at 2.44 Å
Volume 325.6 Å³ per formula unit, formation energy -683 kJ/mol

### Mn3O2F4
Space group P1 (No. 1), 18 atoms in the conventional cell
Cell: a = 4.715 Å, b = 5.735 Å, c = 7.712 Å, α = 86.27 °, β = 86.63 °, γ = 85.45 °
Mn ×1; neighbours 3 O at 1.86–1.92 Å, 3 F at 2.09–2.22 Å
Mn ×1; neighbours 4 F at 2.11–2.17 Å, 2 O at 2.16–2.18 Å
Mn ×1; neighbours 3 O at 1.84–1.98 Å, 3 F at 1.95–2.19 Å
Mn ×1; neighbours 2 O at 1.86–1.88 Å, 4 F at 1.98–2.15 Å
Mn ×1; neighbours 1 O at 1.98 Å, 5 F at 2.08–2.12 Å
Mn ×1; neighbours 1 O at 1.80 Å, 5 F at 1.95–2.08 Å
O ×1; neighbours 3 Mn at 1.80–1.98 Å
O ×1; neighbours 3 Mn at 1.86–2.16 Å
O ×1; neighbours 3 Mn at 1.86–2.18 Å
O ×1; neighbours 3 Mn at 1.84–1.98 Å
F ×1; neighbours 3 Mn at 1.98–2.19 Å
F ×1; neighbours 3 Mn at 1.98–2.17 Å
F ×1; neighbours 3 Mn at 2.03–2.12 Å
F ×1; neighbours 3 Mn at 1.95–2.11 Å
F ×1; neighbours 3 Mn at 1.95–2.15 Å
F ×1; neighbours 3 Mn at 2.08–2.11 Å
F ×1; neighbours 3 Mn at 1.95–2.19 Å
F ×1; neighbours 3 Mn at 2.00–2.22 Å
Volume 103.6 Å³ per formula unit, formation energy -2185 kJ/mol

### NaBe4SbO7
Space group Cc (No. 9), 52 atoms in the conventional cell
Cell: a = 5.426 Å, b = 9.401 Å, c = 9.341 Å, β = 104.47 °
Na ×4; neighbours 9 O at 2.37–2.85 Å
Be ×4; neighbours 4 O at 1.56–1.69 Å
Be ×4; neighbours 4 O at 1.56–1.69 Å
Be ×4; neighbours 4 O at 1.59–1.70 Å
Be ×4; neighbours 4 O at 1.64–1.72 Å
Sb ×4; neighbours 6 O at 1.91–2.14 Å
O ×4; neighbours 2 Be at 1.60–1.66 Å, 1 Sb at 1.95 Å, 2 Na at 2.65–2.85 Å
O ×4; neighbours 2 Be at 1.61–1.64 Å, 1 Sb at 1.91 Å, 2 Na at 2.69–2.81 Å
O ×4; neighbours 2 Be at 1.64–1.66 Å, 1 Sb at 1.95 Å, 1 Na at 2.40 Å
O ×4; neighbours 3 Be at 1.69–1.72 Å, 1 Sb at 2.14 Å
O ×4; neighbours 2 Be at 1.64–1.66 Å, 1 Sb at 1.96 Å, 1 Na at 2.37 Å
O ×4; neighbours 3 Be at 1.56–1.59 Å, 1 Na at 2.44 Å
O ×4; neighbours 2 Be at 1.70 Å, 1 Sb at 1.95 Å, 2 Na at 2.70–2.78 Å
Volume 115.4 Å³ per formula unit, formation energy -3218 kJ/mol

### K2Sn2Se5
Space group C2/c (No. 15), 36 atoms in the conventional cell
Cell: a = 11.549 Å, b = 8.051 Å, c = 11.885 Å, β = 108.19 °
K ×8; neighbours 9 Se at 3.24–4.04 Å
Sn ×8; neighbours 5 Se at 2.52–2.81 Å
Se ×4; neighbours 2 Sn at 2.60 Å, 4 K at 3.65–3.76 Å
Se ×8; neighbours 2 Sn at 2.52–2.81 Å, 3 K at 3.26–3.43 Å
Se ×8; neighbours 2 Sn at 2.56–2.68 Å, 4 K at 3.24–4.04 Å
Volume 262.5 Å³ per formula unit, formation energy -740 kJ/mol

### MgTi5
Space group Amm2 (No. 38), 12 atoms in the conventional cell
Cell: a = 4.797 Å, b = 2.926 Å, c = 15.423 Å
Mg ×2; neighbours 2 Mg at 2.93 Å, 10 Ti at 2.95–3.04 Å
Ti ×2; neighbours 12 Ti at 2.90–2.93 Å
Ti ×2; neighbours 8 Ti at 2.90–3.07 Å, 4 Mg at 2.97 Å
Ti ×2; neighbours 10 Ti at 2.91–3.07 Å, 2 Mg at 2.95 Å
Ti ×2; neighbours 10 Ti at 2.87–2.94 Å, 2 Mg at 2.96 Å
Ti ×2; neighbours 10 Ti at 2.87–2.93 Å, 2 Mg at 3.04 Å
Volume 108.2 Å³ per formula unit, formation energy 54 kJ/mol

### MgVMoS4
Space group Imm2 (No. 44), 28 atoms in the conventional cell
Cell: a = 7.342 Å, b = 7.514 Å, c = 8.801 Å
Mg ×2; neighbours 6 S at 2.30–2.64 Å
Mg ×2; neighbours 4 S at 2.39–2.42 Å
V ×4; neighbours 6 S at 2.29–2.57 Å
Mo ×4; neighbours 6 S at 2.38–2.71 Å, 1 Mo at 2.79 Å
S ×4; neighbours 1 V at 2.29 Å, 2 Mo at 2.38 Å, 1 Mg at 2.64 Å
S ×4; neighbours 1 Mg at 2.42 Å, 1 Mo at 2.49 Å, 2 V at 2.49 Å
S ×4; neighbours 2 Mg at 2.39–2.58 Å, 1 V at 2.57 Å, 2 Mo at 2.71 Å
S ×4; neighbours 1 Mg at 2.30 Å, 2 V at 2.36 Å, 1 Mo at 2.39 Å
Volume 121.4 Å³ per formula unit, formation energy -720 kJ/mol